Crystal structures (calculated, ±1.2 kcal/mol per atom)

### LiPr3
Space group Pm-3m (No. 221), 4 atoms in the conventional cell
Cell: a = 4.966 Å
Li ×1 at 0.0000 0.0000 0.0000; neighbours 12 Pr at 3.51 Å
Pr ×3 at 0.0000 0.5000 0.5000; neighbours 14 Pr at 3.51–4.97 Å, 4 Li at 3.51 Å
Volume 122.5 Å³ per formula unit, formation energy 17 kcal/mol

---

### KTeO7
Space group P2_1/c (No. 14), 36 atoms in the conventional cell
Cell: a = 8.077 Å, b = 6.149 Å, c = 13.638 Å, β = 95.08 °
K ×4 at 0.4924 0.2173 0.1147; neighbours 8 O at 2.65–3.46 Å
Te ×4 at 0.2182 0.2078 0.3474; neighbours 3 O at 1.81–2.01 Å
O ×4 at 0.3728 0.0772 0.2786; neighbours 1 Te at 1.81 Å, 2 K at 2.66–2.81 Å
O ×4 at 0.3378 0.3695 0.4396; neighbours 1 Te at 1.81 Å, 2 K at 2.65–2.68 Å
O ×4 at 0.7658 0.1140 0.3282; neighbours 1 O at 1.21 Å, 1 K at 3.35 Å
O ×4 at 0.1919 0.9610 0.4419; neighbours 1 Te at 2.01 Å, 1 K at 3.11 Å
O ×4 at 0.9914 0.6817 0.4315; neighbours 1 O at 1.23 Å
O ×4 at 0.2517 0.7737 0.1223; neighbours 1 O at 1.21 Å, 1 K at 3.36 Å
O ×4 at 0.9190 0.2816 0.1210; neighbours 1 O at 1.23 Å, 1 K at 3.46 Å
Volume 168.7 Å³ per formula unit, formation energy -118 kcal/mol

---

### Nd3Cd
Space group I4/mmm (No. 139), 8 atoms in the conventional cell
Cell: a = 4.808 Å, c = 10.005 Å
Nd ×4 at 0.0000 0.5000 0.2500; neighbours 14 Nd at 3.40–5.00 Å, 4 Cd at 3.47 Å
Nd ×2 at 0.0000 0.0000 0.5000; neighbours 4 Cd at 3.40 Å, 12 Nd at 3.47–4.81 Å
Cd ×2 at 0.0000 0.0000 0.0000; neighbours 12 Nd at 3.40–3.47 Å
Volume 115.6 Å³ per formula unit, formation energy -12 kcal/mol